## Reactions of solids, 0 K (computed)

2 BaF2 + ZrTe2 → 2 BaTe + ZrF4   -5 ± 30 kJ/mol
K2O + 2 CsF → 2 KF + Cs2O   -15 ± 11 kJ/mol
SrSe + CdTe → SrTe + CdSe   27 ± 12 kJ/mol
3 CdSe + 2 AlI3 → 3 CdI2 + Al2Se3   -83 ± 40 kJ/mol
3 SrCl2 + 2 AlI3 → 3 SrI2 + 2 AlCl3   -7 ± 12 kJ/mol
3 SrSe + 2 LaI3 → 3 SrI2 + La2Se3   -89 ± 40 kJ/mol
3 CaO + La2Se3 → 3 CaSe + La2O3   -115 ± 30 kJ/mol
2 ZnO + HfTe2 → 2 ZnTe + HfO2   -365 ± 20 kJ/mol
2 Li3N + Al2O3 → 3 Li2O + 2 AlN   -411 ± 40 kJ/mol
2 Cs2S + HfTe2 → 2 Cs2Te + HfS2   -215 ± 30 kJ/mol


## Crystal structures of Ba5Mn3O12F (±3 kcal/mol)

1) P6_3/m, 361.5 Å³ per formula unit, energy above the lowest 0.0 kcal/mol
   Ba: 9 O at 2.71–3.03 Å
   Ba: 1 F at 2.56 Å, 6 O at 2.63–2.85 Å
   Mn: 4 O at 1.69 Å
   O: 1 Mn at 1.70 Å, 3 Ba at 2.72–2.85 Å
   O: 1 Mn at 1.70 Å, 3 Ba at 2.63–2.71 Å
   O: 1 Mn at 1.69 Å, 3 Ba at 2.71–3.03 Å
   F: 3 Ba at 2.56 Å

2) P6_3/m, 347.9 Å³ per formula unit, energy above the lowest 7.2 kcal/mol
   Ba: 9 O at 2.68–3.01 Å
   Ba: 8 O at 2.64–3.60 Å, 2 F at 3.05 Å
   Mn: 4 O at 1.69 Å
   O: 1 Mn at 1.69 Å, 3 Ba at 2.68–2.83 Å
   O: 1 Mn at 1.70 Å, 3 Ba at 2.64–2.74 Å
   O: 1 Mn at 1.69 Å, 4 Ba at 2.68–3.60 Å
   F: 6 Ba at 3.05 Å


## Isostructural BaMgJF7, J = Ti, V, Cr, Mn, Fe, Co, Ni and Cu, P2_1/c (No. 14) (±3 kJ/mol per atom)

BaMgTiF7: a 5.600 Å; b 9.815 Å; c 9.500 Å; β 93.0 °; volume per formula unit 130.4 Å³; J–F distance 1.87 Å; energy of formation -3751 kJ/mol. BaMgVF7: a 5.521 Å; b 9.787 Å; c 9.502 Å; β 93.0 °; volume per formula unit 128.2 Å³; J–F distance 1.87 Å; energy of formation -3592 kJ/mol. BaMgCrF7: a 5.489 Å; b 9.741 Å; c 9.496 Å; β 93.1 °; volume per formula unit 126.7 Å³; J–F distance 1.86 Å; energy of formation -3530 kJ/mol. BaMgMnF7: a 5.635 Å; b 9.742 Å; c 9.369 Å; β 93.9 °; volume per formula unit 128.3 Å³; J–F distance 1.80 Å; energy of formation -3422 kJ/mol. BaMgFeF7: a 5.511 Å; b 9.793 Å; c 9.502 Å; β 93.0 °; volume per formula unit 128.0 Å³; J–F distance 1.87 Å; energy of formation -3369 kJ/mol. BaMgCoF7: a 5.525 Å; b 9.747 Å; c 9.416 Å; β 93.1 °; volume per formula unit 126.6 Å³; J–F distance 1.82 Å; energy of formation -3163 kJ/mol. BaMgNiF7: a 5.536 Å; b 9.658 Å; c 9.305 Å; β 93.7 °; volume per formula unit 124.1 Å³; J–F distance 1.76 Å; energy of formation -3058 kJ/mol. BaMgCuF7: a 5.445 Å; b 9.681 Å; c 9.446 Å; β 93.1 °; volume per formula unit 124.3 Å³; J–F distance 1.83 Å; energy of formation -2932 kJ/mol.


## Isostructural BaJF6, J = Si, Ge and Pb, R-3m (No. 166) (±0.03 eV per atom)

compound: BaSiF6, BaGeF6, BaPbF6
a (Å): 7.146, 7.276, 7.539
c (Å): 6.937, 7.064, 7.520
volume per formula unit (Å³): 102.3, 108.0, 123.4
J–F distance (Å): 1.68, 1.79, 2.04
formation energy from the elements (eV per formula unit): -30.96, -27.09, -22.81


## Relaxed crystal structures

### Ba2Fe3F10
Space group P2_1/c (No. 14), 60 atoms in the conventional cell
Cell: a = 7.824 Å, b = 6.217 Å, c = 18.474 Å, β = 111.51 °
Ba ×4; neighbours 12 F at 2.60–3.42 Å
Ba ×4; neighbours 11 F at 2.68–3.34 Å
Fe ×4; neighbours 6 F at 2.01–2.08 Å
Fe ×4; neighbours 6 F at 1.96–2.12 Å
Fe ×4; neighbours 6 F at 1.97–2.16 Å
F ×4; neighbours 2 Fe at 2.11 Å, 4 Ba at 2.90–3.40 Å
F ×4; neighbours 2 Fe at 2.03–2.16 Å, 2 Ba at 2.73–2.81 Å
F ×4; neighbours 1 Fe at 1.96 Å, 3 Ba at 2.71–3.03 Å
F ×4; neighbours 2 Fe at 2.07 Å, 2 Ba at 2.77–3.42 Å
F ×4; neighbours 3 Fe at 2.03–2.08 Å
F ×4; neighbours 2 Fe at 1.99–2.16 Å, 2 Ba at 2.74–2.92 Å
F ×4; neighbours 2 Fe at 2.01–2.09 Å, 2 Ba at 2.75–2.83 Å
F ×4; neighbours 2 Fe at 2.01–2.08 Å, 2 Ba at 2.78–2.81 Å
F ×4; neighbours 1 Fe at 1.97 Å, 3 Ba at 2.60–2.87 Å
F ×4; neighbours 1 Fe at 2.06 Å, 3 Ba at 2.64–2.73 Å
Volume 209.0 Å³ per formula unit, formation energy -47.41 eV per formula unit

### Ba4Ga2FeS6F4
Space group Pnma (No. 62), 68 atoms in the conventional cell
Cell: a = 12.604 Å, b = 18.763 Å, c = 6.078 Å
Ba ×8; neighbours 4 F at 2.61–2.67 Å, 5 S at 3.19–3.67 Å
Ba ×8; neighbours 4 F at 2.61–2.70 Å, 5 S at 3.19–3.67 Å
Ga ×4; neighbours 4 S at 2.23–2.30 Å
Ga ×4; neighbours 4 S at 2.23–2.31 Å
Fe ×4; neighbours 6 S at 2.51–2.65 Å
S ×8; neighbours 1 Ga at 2.23 Å, 1 Fe at 2.64 Å, 4 Ba at 3.19–3.67 Å
S ×8; neighbours 1 Ga at 2.23 Å, 1 Fe at 2.65 Å, 4 Ba at 3.19–3.67 Å
S ×4; neighbours 2 Ga at 2.30 Å, 1 Fe at 2.51 Å, 2 Ba at 3.24 Å
S ×4; neighbours 2 Ga at 2.30 Å, 1 Fe at 2.52 Å, 2 Ba at 3.24 Å
F ×8; neighbours 4 Ba at 2.61–2.65 Å
F ×8; neighbours 4 Ba at 2.61–2.70 Å
Volume 359.3 Å³ per formula unit, formation energy -41.74 eV per formula unit

### BaLa2Fe2O5F4
Space group I4/mmm (No. 139), 28 atoms in the conventional cell
Cell: a = 3.951 Å, c = 21.996 Å
Ba ×2; neighbours 12 O at 2.79–2.96 Å
La ×4; neighbours 9 F at 2.55–3.15 Å, 4 O at 2.60 Å
Fe ×4; neighbours 5 O at 1.92–2.00 Å, 1 F at 2.03 Å
O ×8; neighbours 2 Fe at 2.00 Å, 2 La at 2.60 Å, 2 Ba at 2.96 Å
O ×2; neighbours 2 Fe at 1.92 Å, 4 Ba at 2.79 Å
F ×4; neighbours 4 La at 2.55 Å
F ×4; neighbours 1 Fe at 2.03 Å, 5 La at 2.79–3.15 Å
Volume 171.7 Å³ per formula unit, formation energy -45.29 eV per formula unit

### Ba7MnFe6F34
Space group C2/m (No. 12), 96 atoms in the conventional cell
Cell: a = 16.995 Å, b = 11.304 Å, c = 7.652 Å, β = 102.12 °
Ba ×8; neighbours 11 F at 2.59–3.43 Å
Ba ×4; neighbours 12 F at 2.68–3.29 Å
Ba ×2; neighbours 10 F at 2.67–2.81 Å
Mn ×2; neighbours 6 F at 2.02–2.17 Å
Fe ×8; neighbours 6 F at 1.90–1.97 Å
Fe ×4; neighbours 6 F at 1.90–1.93 Å
F ×4; neighbours 1 Mn at 2.02 Å, 2 Ba at 2.61 Å
F ×4; neighbours 1 Fe at 1.90 Å, 4 Ba at 2.67–3.43 Å
F ×4; neighbours 1 Fe at 1.93 Å, 3 Ba at 2.78–2.99 Å
F ×8; neighbours 1 Fe at 1.93 Å, 3 Ba at 2.65–2.93 Å
F ×8; neighbours 2 Fe at 1.93–1.97 Å, 1 Ba at 3.28 Å
F ×8; neighbours 1 Fe at 1.90 Å, 2 Ba at 2.59–2.70 Å
F ×8; neighbours 1 Fe at 1.94 Å, 3 Ba at 2.68–2.97 Å
F ×8; neighbours 1 Fe at 1.90 Å, 2 Ba at 2.68–2.75 Å
F ×8; neighbours 1 Fe at 1.90 Å, 2 Ba at 2.60–2.81 Å
F ×8; neighbours 1 Fe at 1.96 Å, 1 Mn at 2.17 Å, 2 Ba at 2.87–3.29 Å
Volume 718.7 Å³ per formula unit, formation energy -161.47 eV per formula unit

### NaBaFe2F9
Space group P2_1/c (No. 14), 52 atoms in the conventional cell
Cell: a = 5.427 Å, b = 17.374 Å, c = 8.897 Å, β = 125.28 °
Ba ×4; neighbours 11 F at 2.70–3.45 Å
Na ×4; neighbours 9 F at 2.21–2.83 Å
Fe ×4; neighbours 6 F at 1.87–1.99 Å
Fe ×4; neighbours 6 F at 1.88–2.01 Å
F ×4; neighbours 2 Fe at 1.95–1.99 Å, 1 Na at 2.53 Å
F ×4; neighbours 1 Fe at 1.88 Å, 2 Ba at 2.71 Å
F ×4; neighbours 2 Fe at 1.95 Å, 2 Na at 2.66–2.83 Å
F ×4; neighbours 1 Fe at 1.88 Å, 1 Na at 2.67 Å, 2 Ba at 2.75–2.97 Å
F ×4; neighbours 1 Fe at 1.87 Å, 1 Na at 2.41 Å, 1 Ba at 2.70 Å
F ×4; neighbours 2 Fe at 1.97–2.01 Å, 1 Na at 2.40 Å
F ×4; neighbours 1 Fe at 1.88 Å, 3 Ba at 2.70–3.45 Å
F ×4; neighbours 1 Fe at 1.88 Å, 2 Na at 2.21–2.83 Å, 1 Ba at 2.74 Å
F ×4; neighbours 1 Fe at 1.89 Å, 1 Na at 2.65 Å, 2 Ba at 2.74–2.92 Å
Volume 171.2 Å³ per formula unit, formation energy -39.96 eV per formula unit

### BaFeOF5
Space group Pbcn (No. 60), 64 atoms in the conventional cell
Cell: a = 10.450 Å, b = 7.338 Å, c = 13.013 Å
Ba ×8; neighbours 8 F at 2.59–2.79 Å, 1 O at 3.37 Å
Fe ×8; neighbours 6 F at 1.92–1.95 Å
O ×8; neighbours 1 O at 1.21 Å, 1 Ba at 3.37 Å
F ×8; neighbours 1 Fe at 1.92 Å, 2 Ba at 2.59–2.73 Å
F ×8; neighbours 1 Fe at 1.92 Å, 2 Ba at 2.71 Å
F ×8; neighbours 1 Fe at 1.92 Å, 2 Ba at 2.60–2.79 Å
F ×8; neighbours 1 Fe at 1.93 Å, 2 Ba at 2.71–2.75 Å
F ×8; neighbours 2 Fe at 1.94 Å
Volume 124.7 Å³ per formula unit, formation energy -22.99 eV per formula unit


## Isostructural BaAF, A = Cl, Br and I, P4/nmm (No. 129)

| compound | a (Å) | c (Å) | volume per formula unit (Å³) | A–Ba distance (Å) | formation energy (eV per formula unit) |
| --- | --- | --- | --- | --- | --- |
| BaClF | 4.357 | 7.186 | 68.2 | 3.18 | -10.98 |
| BaBrF | 4.473 | 7.398 | 74.0 | 3.38 | -10.39 |
| BaIF | 4.619 | 7.895 | 84.2 | 3.56 | -9.64 |


## Reactions of solids, 0 K

3 BaF2 + 2 LaBr3 = 3 BaBr2 + 2 LaF3   -67 ± 3 kcal/mol
Y2S3 + 2 GdN = 2 YN + Gd2S3   -12 ± 7 kcal/mol
SrSe + ZnI2 = SrI2 + ZnSe   -17 ± 3 kcal/mol
3 Ag2Te + Ca3N2 = 2 Ag3N + 3 CaTe   11 ± 11 kcal/mol
4 AlI3 + 3 HfS2 = 2 Al2S3 + 3 HfI4   -2 ± 13 kcal/mol
2 AgF + SrCl2 = 2 AgCl + SrF2   -58 ± 1.2 kcal/mol


## Mixtures of solids and their lowest-energy products at 0 K

BaF2 + PrF3: no products of lower energy found
PF5 + LiF = LiPF6   -0.60 ± 0.06 eV
2 TlI + Ca = 2 Tl + CaI2   -3.01 ± 0.1 eV


## Crystal structures of Ba3MnF12 (±2 kcal/mol)

1) P1, 305.2 Å³ per formula unit, energy above the lowest 0.7 kcal/mol; a = 7.230 Å, b = 7.254 Å, c = 7.277 Å, α = 107.9 °, β = 115.2 °, γ = 100.9 °
   Ba: 10 to 11 F at 2.48–3.39 Å
   Mn: 6 F at 1.79–1.84 Å
   F: 0 to 1 Mn at 1.79–1.84 Å, 2 to 3 Ba at 2.48–3.39 Å

2) P1, 256.8 Å³ per formula unit, energy above the lowest 0.0 kcal/mol; a = 4.290 Å, b = 7.962 Å, c = 8.100 Å, α = 111.2 °, β = 94.1 °, γ = 91.5 °
   Ba: 10 to 11 F at 2.48–3.52 Å
   Mn: 6 F at 1.74–2.55 Å
   F: 0 to 2 Mn at 1.74–2.55 Å, 0 to 4 Ba at 2.48–3.52 Å


## Median bond lengths in relaxed crystals

bond,neighbours,"average length, median (Å)","average length, middle 80% (Å)",crystals,example
Ba–F,6,2.69,2.63–2.71,4,Ba3YbF6
Ba–F,8,2.67,2.63–2.74,17,BaAs2F12
Ba–F,9,2.74,2.68–2.79,15,NaBa2Mn3F11
Ba–F,10,2.75,2.72–2.85,29,Ba7Fe7F34
Ba–F,11,2.82,2.82–2.83,4,Ba5Nb3O3F20
Ba–F,12,2.83,2.79–2.88,60,BaSb2F12